# Reactions of HfO2 with oxides of the alkaline earth metals (calculated, machine-learned potential, ±3 kcal/mol)

- Ca: reaction 2 CaO + HfO2 -> Ca2HfO4, energy per formula unit of product -9 kcal/mol
- Sr: reaction 2 SrO + HfO2 -> Sr2HfO4, energy per formula unit of product -18 kcal/mol
- Ba: reaction 2 BaO + HfO2 -> Ba2HfO4, energy per formula unit of product -34 kcal/mol

* * *

# Relaxed crystal structures (±3 kJ/mol per atom)

### RbBO3
Space group R32 (No. 155), 15 atoms in the conventional cell
Cell: a = 5.711 Å, c = 11.245 Å
Rb ×3 at 0.3333 0.6667 0.1667; neighbours 6 O at 2.92 Å
B ×3 at 0.3333 0.6667 0.6667; neighbours 3 O at 1.34 Å
O ×9 at 0.0992 0.6667 0.6667; neighbours 1 B at 1.34 Å, 2 Rb at 2.92 Å
Volume 105.7 Å³ per formula unit, formation energy -730 kJ/mol
Same arrangement of atoms: BaCO3

---

### CrFe3O6
Space group P1 (No. 1), 80 atoms in the conventional cell
Cell: a = 9.421 Å, b = 10.055 Å, c = 10.099 Å, α = 97.17 °, β = 94.92 °, γ = 92.23 °
Cr: neighbours 4 to 6 O at 1.71–2.15 Å, 0 to 1 Cr at 2.50 Å
Fe: neighbours 4 to 6 O at 1.80–2.58 Å, 0 to 1 Fe at 2.66 Å
O: neighbours 0 to 4 Cr at 1.71–2.15 Å, 0 to 4 Fe at 1.80–2.58 Å
Volume 118.1 Å³ per formula unit, formation energy -1532 kJ/mol